# Crystal structure (calculated, from a machine-learned potential, ±5 kJ/mol per atom)

### Y3Rh4Ge13
Space group Pm-3n (No. 223), 40 atoms in the conventional cell
Cell: a = 8.900 Å
Y ×6 at 0.5000 0.0000 0.2500; neighbours 12 Ge at 3.09–3.19 Å, 4 Rh at 3.15 Å, 2 Y at 4.45 Å
Ge ×2 at 0.0000 0.0000 0.0000
Ge ×24 at 0.3077 0.8537 0.0000; neighbours 2 Rh at 2.46 Å, 1 Ge at 2.60 Å, 3 Y at 3.09–3.19 Å
Rh ×8 at 0.2500 0.7500 0.2500; neighbours 6 Ge at 2.46 Å, 3 Y at 3.15 Å
Volume 352.5 Å³ per formula unit, formation energy -1106 kJ/mol
Same arrangement of atoms: Dy3Ir4Ge13, Yb3Ir4Ge13, Gd3Co4Ge13, Dy3Ru4Ge13

* * *

# Crystal structures (±0.05 eV/atom)

### Y3Rh2Ge2
Space group Pbcm (No. 57), 28 atoms in the conventional cell
Cell: a = 5.554 Å, b = 7.712 Å, c = 13.190 Å
Y ×4 at 0.1296 0.2607 0.7500; neighbours 5 Ge at 2.99–3.30 Å, 4 Rh at 3.01–3.04 Å, 8 Y at 3.50–4.12 Å
Y ×8 at 0.6430 0.3978 0.6012; neighbours 4 Rh at 2.88–3.07 Å, 5 Ge at 2.95–3.36 Å, 8 Y at 3.48–4.17 Å
Ge ×4 at 0.6328 0.1122 0.7500; neighbours 2 Rh at 2.54 Å, 7 Y at 2.95–3.02 Å
Ge ×4 at 0.1585 0.2500 0.5000; neighbours 4 Rh at 2.56 Å, 8 Y at 3.21–3.36 Å
Rh ×8 at 0.8719 0.0420 0.5914; neighbours 3 Ge at 2.54–2.56 Å, 1 Rh at 2.87 Å, 6 Y at 2.88–3.07 Å
Volume 141.2 Å³ per formula unit, formation energy -0.990 eV/atom

### Y5Rh4Ge10
Space group P4/mbm (No. 127), 38 atoms in the conventional cell
Cell: a = 12.894 Å, c = 4.263 Å
Y ×2 at 0.0000 0.0000 0.0000; neighbours 12 Ge at 2.95–3.31 Å, 4 Rh at 3.17 Å, 2 Y at 4.26 Å
Y ×4 at 0.1753 0.6753 0.5000; neighbours 8 Ge at 2.90–3.09 Å, 4 Rh at 3.09 Å, 5 Y at 3.80–4.26 Å
Y ×4 at 0.3877 0.8877 0.5000; neighbours 10 Ge at 3.20–3.31 Å, 4 Rh at 3.30 Å, 6 Y at 3.80–4.26 Å
Ge ×4 at 0.0672 0.5672 0.0000; neighbours 1 Ge at 2.45 Å, 2 Rh at 2.49 Å, 6 Y at 2.90–3.20 Å
Ge ×8 at 0.1610 0.2003 0.0000; neighbours 2 Rh at 2.42–2.55 Å, 1 Ge at 2.53 Å, 5 Y at 3.02–3.31 Å
Ge ×8 at 0.1585 0.0026 0.5000; neighbours 2 Rh at 2.42 Å, 4 Y at 2.95–3.31 Å
Rh ×8 at 0.2450 0.0216 0.0000; neighbours 5 Ge at 2.42–2.55 Å, 5 Y at 3.09–3.30 Å
Volume 354.4 Å³ per formula unit, formation energy -0.882 eV/atom

### Y2Rh3Ge
Space group R-3m (No. 166), 18 atoms in the conventional cell
Cell: a = 5.532 Å, c = 11.784 Å
Y ×6 at 0.3333 0.6667 0.2958; neighbours 9 Rh at 2.89–3.16 Å, 4 Y at 3.04–3.31 Å, 3 Ge at 3.22 Å
Ge ×3 at 0.6667 0.3333 0.3333; neighbours 6 Rh at 2.53 Å, 6 Y at 3.22 Å
Rh ×9 at 0.8333 0.6667 0.1667; neighbours 2 Ge at 2.53 Å, 4 Rh at 2.77 Å, 6 Y at 2.89–3.16 Å
Volume 104.1 Å³ per formula unit, formation energy -0.911 eV/atom

### YRh4Ge2
Space group Pnma (No. 62), 28 atoms in the conventional cell
Cell: a = 11.326 Å, b = 4.164 Å, c = 9.056 Å
Y ×4 at 0.8262 0.2500 0.1484; neighbours 11 Rh at 2.77–3.17 Å, 7 Ge at 3.00–3.87 Å, 2 Y at 4.16 Å
Ge ×4 at 0.6383 0.2500 0.4147; neighbours 7 Rh at 2.37–2.61 Å, 4 Y at 3.00–3.58 Å
Ge ×4 at 0.0590 0.2500 0.6176; neighbours 8 Rh at 2.47–2.66 Å, 3 Y at 3.24–3.87 Å
Rh ×4 at 0.4979 0.2500 0.6157; neighbours 4 Ge at 2.42–2.61 Å, 6 Rh at 2.68–3.54 Å, 3 Y at 2.90–3.08 Å
Rh ×4 at 0.2693 0.2500 0.6897; neighbours 3 Ge at 2.47–2.52 Å, 7 Rh at 2.68–3.54 Å, 3 Y at 2.77–3.13 Å
Rh ×4 at 0.5609 0.2500 0.1715; neighbours 4 Ge at 2.37–2.62 Å, 7 Rh at 2.82–3.10 Å, 2 Y at 3.01–3.12 Å
Rh ×4 at 0.3451 0.2500 0.0025; neighbours 4 Ge at 2.46–2.66 Å, 6 Rh at 2.82–2.98 Å, 3 Y at 3.16 Å
Volume 106.8 Å³ per formula unit, formation energy -0.805 eV/atom

### YRh2Ge
Space group P6_3/mmc (No. 194), 24 atoms in the conventional cell
Cell: a = 5.509 Å, c = 15.413 Å
Y ×4 at 0.6667 0.3333 0.0382; neighbours 9 Rh at 3.01–3.08 Å, 3 Ge at 3.23 Å, 4 Y at 3.26–3.39 Å
Y ×2 at 0.6667 0.3333 0.2500; neighbours 6 Ge at 3.18 Å, 2 Y at 3.26 Å, 12 Rh at 3.34 Å
Ge ×2 at 0.0000 0.0000 0.7500; neighbours 6 Rh at 2.47 Å, 3 Y at 3.18 Å
Ge ×2 at 0.6667 0.3333 0.7500; neighbours 6 Rh at 2.46 Å, 3 Y at 3.18 Å
Ge ×2 at 0.0000 0.0000 0.5000; neighbours 6 Rh at 2.54 Å, 6 Y at 3.23 Å
Rh ×12 at 0.3352 0.1676 0.6278; neighbours 3 Ge at 2.46–2.54 Å, 4 Rh at 2.74–2.77 Å, 5 Y at 3.01–3.34 Å
Volume 67.5 Å³ per formula unit, formation energy -0.915 eV/atom

### Y2Rh3Ge5
Space group C2/c (No. 15), 40 atoms in the conventional cell
Cell: a = 11.280 Å, b = 12.012 Å, c = 5.820 Å, β = 118.54 °
Y ×8 at 0.2307 0.6381 0.2346; neighbours 10 Ge at 2.98–3.33 Å, 7 Rh at 3.14–3.61 Å, 4 Y at 3.96–4.41 Å
Ge ×8 at 0.6690 0.4043 0.1694; neighbours 3 Rh at 2.38–2.53 Å, 2 Ge at 2.64 Å, 4 Y at 2.98–3.26 Å
Ge ×4 at 0.0000 0.2088 0.2500; neighbours 3 Rh at 2.40–2.49 Å, 2 Ge at 2.64 Å, 4 Y at 3.11–3.33 Å
Ge ×4 at 0.0000 0.5113 0.2500; neighbours 4 Rh at 2.44–2.47 Å, 4 Y at 3.05–3.31 Å
Ge ×4 at 0.0000 0.7777 0.2500; neighbours 3 Rh at 2.51–2.69 Å, 2 Ge at 2.65 Å, 4 Y at 3.13–3.25 Å
Rh ×8 at 0.9021 0.3580 0.3773; neighbours 5 Ge at 2.38–2.51 Å, 5 Y at 3.14–3.61 Å, 1 Rh at 3.19 Å
Rh ×4 at 0.0000 0.0019 0.2500; neighbours 6 Ge at 2.47–2.69 Å, 2 Rh at 2.91 Å, 4 Y at 3.41–3.51 Å
Volume 173.2 Å³ per formula unit, formation energy -0.854 eV/atom